# Relaxed crystal structures (calculated, machine-learned potential, ±0.03 eV per atom)

### TaWNO6
Space group P1 (No. 1), 18 atoms in the conventional cell
Cell: a = 7.303 Å, b = 7.316 Å, c = 7.347 Å, α = 119.58 °, β = 90.90 °, γ = 118.71 °
Ta ×1 at 0.9960 0.0298 0.0080; neighbours 6 O at 1.83–2.08 Å
Ta ×1 at 0.4919 0.4705 0.9973; neighbours 6 O at 1.83–2.07 Å
W ×1 at 0.0085 0.4965 0.9548; neighbours 6 O at 1.76–2.21 Å
W ×1 at 0.0174 0.9801 0.4997; neighbours 6 O at 1.75–2.12 Å
N ×1 at 0.3808 0.7475 0.6269
N ×1 at 0.6247 0.2322 0.3635
O ×1 at 0.6884 0.7845 0.9906; neighbours 2 Ta at 2.04–2.07 Å
O ×1 at 0.0589 0.7510 0.3081; neighbours 2 W at 1.75–2.21 Å
O ×1 at 0.0433 0.7451 0.9320; neighbours 1 W at 1.81 Å, 1 Ta at 2.08 Å
O ×1 at 0.6962 0.7794 0.3125; neighbours 1 W at 2.04 Å, 1 Ta at 2.04 Å
O ×1 at 0.6957 0.3893 0.9447; neighbours 1 Ta at 1.83 Å, 1 W at 2.01 Å
O ×1 at 0.0084 0.0886 0.3023; neighbours 1 Ta at 1.98 Å, 1 W at 1.98 Å
O ×1 at 0.3100 0.2582 0.0840; neighbours 2 Ta at 1.90–1.93 Å
O ×1 at 0.9404 0.2512 0.6779; neighbours 2 W at 1.76–2.12 Å
O ×1 at 0.9367 0.2611 0.0484; neighbours 1 Ta at 1.83 Å, 1 W at 2.01 Å
O ×1 at 0.3033 0.2448 0.6817; neighbours 1 W at 1.84 Å, 1 Ta at 1.98 Å
O ×1 at 0.2938 0.6071 0.0471; neighbours 1 W at 1.80 Å, 1 Ta at 2.07 Å
O ×1 at 0.9246 0.8751 0.6804; neighbours 1 W at 1.83 Å, 1 Ta at 2.01 Å
Volume 141.2 Å³ per formula unit, formation energy -12.66 eV per formula unit

### N2TeO6
Space group P1 (No. 1), 9 atoms in the conventional cell
Cell: a = 4.815 Å, b = 4.849 Å, c = 7.142 Å, α = 109.40 °, β = 101.89 °, γ = 99.32 °
Te ×1 at 0.9915 0.9898 0.0008; neighbours 4 O at 1.79–1.87 Å
N ×1 at 0.4809 0.4087 0.7894; neighbours 1 O at 1.11 Å
N ×1 at 0.6055 0.6799 0.2101; neighbours 1 O at 1.10 Å
O ×1 at 0.5630 0.7341 0.3628; neighbours 1 N at 1.10 Å
O ×1 at 0.3847 0.2259 0.6350; neighbours 1 N at 1.11 Å
O ×1 at 0.7388 0.6896 0.7583; neighbours 1 Te at 1.87 Å
O ×1 at 0.3597 0.9598 0.0095; neighbours 1 Te at 1.79 Å
O ×1 at 0.9531 0.3466 0.9911; neighbours 1 Te at 1.79 Å
O ×1 at 0.9229 0.9657 0.2431; neighbours 1 Te at 1.86 Å
Volume 149.0 Å³ per formula unit, formation energy -1.67 eV per formula unit

### N2Te2O7
Space group P2_1/c (No. 14), 44 atoms in the conventional cell
Cell: a = 10.748 Å, b = 7.918 Å, c = 8.105 Å, β = 105.17 °
Te ×4 at 0.6018 0.6463 0.2189; neighbours 4 O at 1.88–2.22 Å
Te ×4 at 0.2006 0.4022 0.0815; neighbours 4 O at 1.89–2.10 Å
N ×4 at 0.6209 0.2075 0.0416; neighbours 2 O at 1.21–1.32 Å
N ×4 at 0.0238 0.2695 0.2642; neighbours 2 O at 1.19–1.35 Å
O ×4 at 0.6343 0.8801 0.2205; neighbours 2 Te at 1.88–2.07 Å
O ×4 at 0.3577 0.7920 0.0980; neighbours 1 N at 1.21 Å
O ×4 at 0.5107 0.2185 0.5422; neighbours 1 N at 1.32 Å, 1 Te at 2.22 Å
O ×4 at 0.7678 0.8332 0.9101; neighbours 2 Te at 1.89–2.04 Å
O ×4 at 0.9152 0.2082 0.6839; neighbours 1 N at 1.19 Å
O ×4 at 0.7053 0.9507 0.5824; neighbours 2 Te at 1.91 Å
O ×4 at 0.0323 0.1549 0.3898; neighbours 1 N at 1.35 Å, 1 Te at 2.10 Å
Volume 166.4 Å³ per formula unit, formation energy -5.66 eV per formula unit

### WN2Te2O8
Space group P2_1 (No. 4), 26 atoms in the conventional cell
Cell: a = 7.140 Å, b = 7.005 Å, c = 9.302 Å, β = 99.48 °
Te ×2 at 0.9560 0.1651 0.9747; neighbours 3 O at 1.90–1.94 Å
Te ×2 at 0.9093 0.5173 0.3243; neighbours 4 O at 1.88–2.18 Å
W ×2 at 0.1134 0.4568 0.7325; neighbours 6 O at 1.71–2.26 Å
N ×2 at 0.5074 0.9351 0.7897; neighbours 1 O at 1.15 Å
N ×2 at 0.5822 0.4740 0.5756
O ×2 at 0.2566 0.2288 0.6813; neighbours 1 Te at 1.89 Å, 1 W at 2.00 Å
O ×2 at 0.3118 0.5934 0.7804; neighbours 1 W at 1.71 Å
O ×2 at 0.0153 0.5482 0.5561; neighbours 1 W at 1.79 Å, 1 Te at 2.18 Å
O ×2 at 0.1455 0.3436 0.9446; neighbours 1 Te at 1.90 Å, 1 W at 2.10 Å
O ×2 at 0.0878 0.7052 0.2950; neighbours 1 Te at 1.88 Å, 1 W at 2.26 Å
O ×2 at 0.0652 0.1063 0.1740; neighbours 1 Te at 1.93 Å, 1 W at 1.96 Å
O ×2 at 0.8946 0.4739 0.1053; neighbours 2 Te at 1.94–2.05 Å
O ×2 at 0.3687 0.3987 0.2695; neighbours 1 N at 1.15 Å
Volume 229.4 Å³ per formula unit, formation energy -8.49 eV per formula unit